## Polymorphs of LiBa2Mn2P4O14 (calculated, ±15 kJ/mol)

a) P1, 310.4 Å³ per formula unit, relative energy 71.4 kJ/mol; a = 5.452 Å, b = 7.437 Å, c = 7.906 Å, α = 103.7 °, β = 92.8 °, γ = 92.7 °
   Ba: 10 O at 2.72–3.15 Å
   Li: 3 O at 1.94–1.98 Å
   Mn: 5 O at 2.07–2.37 Å
   P: 4 O at 1.50–1.64 Å
   O: 1 to 2 P at 1.50–1.64 Å, 0 to 2 Mn at 2.07–2.37 Å, 0 to 3 Ba at 2.72–3.15 Å, 0 to 1 Li at 1.94–1.98 Å
b) P1, 316.1 Å³ per formula unit, relative energy 13.7 kJ/mol; a = 5.171 Å, b = 7.572 Å, c = 8.635 Å, α = 69.8 °, β = 85.7 °, γ = 86.3 °
   Ba: 10 O at 2.67–3.22 Å
   Li: 4 O at 1.90–2.06 Å
   Mn: 5 O at 2.12–2.36 Å
   P: 4 O at 1.49–1.64 Å
   O: 1 to 2 P at 1.49–1.64 Å, 0 to 1 Li at 1.90–2.06 Å, 0 to 2 Mn at 2.12–2.36 Å, 0 to 2 Ba at 2.67–3.22 Å
c) P1, 297.0 Å³ per formula unit, relative energy 15.3 kJ/mol; a = 5.583 Å, b = 7.327 Å, c = 7.740 Å, α = 79.7 °, β = 72.6 °, γ = 89.0 °
   Ba: 10 O at 2.68–3.61 Å
   Li: 4 O at 1.98–2.14 Å
   Mn: 5 O at 2.07–2.32 Å
   P: 4 O at 1.50–1.62 Å
   O: 1 to 2 P at 1.50–1.62 Å, 0 to 1 Li at 1.98–2.14 Å, 0 to 1 Mn at 2.07–2.32 Å, 0 to 3 Ba at 2.68–3.61 Å
d) P1, 322.4 Å³ per formula unit, relative energy 0.0 kJ/mol; a = 5.180 Å, b = 7.602 Å, c = 8.932 Å, α = 113.2 °, β = 92.4 °, γ = 92.3 °
   Ba: 10 O at 2.67–3.40 Å
   Li: 4 O at 1.85–1.97 Å
   Mn: 5 O at 2.08–2.44 Å
   P: 4 O at 1.50–1.62 Å
   O: 1 to 2 P at 1.50–1.62 Å, 0 to 2 Mn at 2.08–2.44 Å, 0 to 2 Ba at 2.67–3.40 Å, 0 to 1 Li at 1.85–1.97 Å


## Polymorphs of LiBa2Ni2O6 (±1.7 kcal/mol)

A) Cm, 138.5 Å³ per formula unit, energy above the lowest 27.2 kcal/mol; a = 9.854 Å, b = 5.367 Å, c = 6.921 Å, β = 130.8 °
   Ba: 9 to 11 O at 2.52–3.32 Å
   Li: 5 O at 1.83–2.23 Å
   Ni: 5 to 6 O at 1.84–1.98 Å
   O: 1 to 2 Ni at 1.84–1.98 Å, 0 to 1 Li at 1.83–2.23 Å, 3 to 4 Ba at 2.52–3.32 Å

B) P-1, 140.3 Å³ per formula unit, energy above the lowest 0.0 kcal/mol; a = 5.002 Å, b = 5.377 Å, c = 5.807 Å, α = 111.2 °, β = 101.6 °, γ = 95.5 °
   Ba: 10 O at 2.66–3.60 Å
   Li: 4 O at 1.91–2.09 Å
   Ni: 6 O at 1.87–2.19 Å
   O: 2 Ni at 1.87–2.19 Å, 3 to 4 Ba at 2.66–3.60 Å, 0 to 1 Li at 1.91–2.09 Å


## Polymorphs of LiBa2TbSnO6

A) Immm, 159.4 Å³ per formula unit, relative energy 0.0 kcal/mol
   Ba: 12 O at 2.88–3.30 Å
   Li: 4 O at 2.04 Å
   Tb: 6 O at 2.19–2.35 Å
   Sn: 6 O at 2.03–2.13 Å
   O: 1 Sn at 2.03–2.13 Å, 0 to 1 Li at 2.04 Å, 1 Tb at 2.19–2.35 Å, 4 Ba at 2.88–3.30 Å
B) Cm, 161.9 Å³ per formula unit, relative energy 3.8 kcal/mol
   Ba: 10 to 12 O at 2.56–3.55 Å
   Li: 3 O at 1.84–1.86 Å
   Tb: 6 O at 2.20–2.36 Å
   Sn: 6 O at 2.00–2.22 Å
   O: 0 to 1 Li at 1.84–1.86 Å, 1 Sn at 2.00–2.22 Å, 1 Tb at 2.20–2.36 Å, 3 to 4 Ba at 2.56–3.55 Å
C) Cm, 162.2 Å³ per formula unit, relative energy 11.7 kcal/mol
   Ba: 9 to 12 O at 2.64–3.51 Å
   Li: 3 O at 1.88 Å
   Tb: 6 O at 2.14–2.40 Å
   Sn: 6 O at 2.03–2.13 Å
   O: 1 Sn at 2.03–2.13 Å, 1 Tb at 2.14–2.40 Å, 3 to 4 Ba at 2.64–3.51 Å, 0 to 1 Li at 1.88 Å